## Polymorphs of USe2 (calculated, from a machine-learned potential, ±0.5 kcal/mol)

1) P4/n, 74.5 Å³ per formula unit, relative energy 0.0 kcal/mol; a = 10.652 Å, c = 6.563 Å; origin choice 2
   U (0.090, 0.903, 0.249): 8 Se at 2.87–3.13 Å
   U (0.750, 0.750, 0.856): 8 Se at 2.88–2.93 Å
   Se (0.961, 0.838, 0.623): 4 U at 2.88–3.13 Å
   Se (0.958, 0.663, 0.111): 4 U at 2.89–3.06 Å
   Se (0.750, 0.250, 0.000): 4 U at 2.87 Å
   Se (0.750, 0.250, 0.500): 4 U at 2.88 Å
2) Pnma, 69.9 Å³ per formula unit, relative energy 0.0 kcal/mol; a = 7.432 Å, b = 4.213 Å, c = 8.924 Å
   U (0.753, 0.250, 0.129): 9 Se at 2.84–3.22 Å
   Se (0.033, 0.250, 0.663): 5 U at 3.01–3.22 Å
   Se (0.639, 0.250, 0.432): 4 U at 2.84–2.92 Å
3) P-62m, 69.4 Å³ per formula unit, relative energy 0.0 kcal/mol; a = 7.621 Å, c = 4.138 Å
   U (0.000, 0.000, 0.000): 9 Se at 2.87–3.06 Å
   U (0.667, 0.333, 0.500): 9 Se at 2.86–3.11 Å
   Se (0.000, 0.599, 0.000): 5 U at 3.06–3.11 Å
   Se (0.260, 0.000, 0.500): 4 U at 2.86 Å

---

## Lowest-energy products of mixtures of solids, 0 K

USe3 + RuSe2: no products of lower energy found
SmI3 + TbI3: no products of lower energy found
Gd2Se3 + Ga: no products of lower energy found
6 CuS + 2 Ir ⟶ 3 Cu2S + Ir2S3   −134 ± 50 kJ/mol
AgCl + SrCl2: no products of lower energy found
P2Se5 + 5 Cd ⟶ 2 P + 5 CdSe   −701 ± 40 kJ/mol
Sc2O3 + 2 PtO2 ⟶ Sc2Pt2O7   −75 ± 18 kJ/mol
Rb2O + 2 WO3 ⟶ Rb2W2O7   −458 ± 18 kJ/mol
Mn3N2 + LuN: no products of lower energy found
WS2 + Fe: no products of lower energy found

---

## Selenides of U (±4 kJ/mol per atom of the compound)

USe: Se per U 1.00; formation energy per U -281 kJ/mol; formation energy per Se -281 kJ/mol. U3Se4: Se per U 1.33; formation energy per U -358 kJ/mol; formation energy per Se -268 kJ/mol. U2Se3: Se per U 1.50; formation energy per U -403 kJ/mol; formation energy per Se -268 kJ/mol. U3Se5: Se per U 1.67; formation energy per U -425 kJ/mol; formation energy per Se -255 kJ/mol. USe2: Se per U 2.00; formation energy per U -451 kJ/mol; formation energy per Se -225 kJ/mol. USe3: Se per U 3.00; formation energy per U -482 kJ/mol; formation energy per Se -161 kJ/mol.

3 USe + Se -> U3Se4: -231 ± 30 kJ/mol, or -231 per Se
3 U2Se3 + Se -> 2 U3Se5: -136 ± 60 kJ/mol, or -136 per Se
U3Se5 + Se → 3 USe2: -77 ± 30 kJ/mol, or -77 per Se
USe2 + Se → USe3: -32 ± 15 kJ/mol, or -32 per Se